# Relaxed crystal structure (computed, from a machine-learned potential, ±0.03 eV per atom)

Mn8Si6ClO24
Space group P-1 (No. 2), 78 atoms in the conventional cell
Cell: a = 7.771 Å, b = 12.431 Å, c = 12.603 Å, α = 60.77 °, β = 88.59 °, γ = 75.95 °
Mn ×2 at 0.0162 0.0015 0.8854; neighbours 6 O at 1.93–2.28 Å
Mn ×2 at 0.0335 0.9953 0.6623; neighbours 4 O at 1.80–1.96 Å, 2 Cl at 2.43–2.83 Å
Mn ×2 at 0.9962 0.2576 0.8721; neighbours 6 O at 1.91–2.37 Å
Mn ×2 at 0.0216 0.2429 0.6226; neighbours 6 O at 1.89–2.38 Å
Mn ×2 at 0.9744 0.2498 0.1225; neighbours 6 O at 1.87–2.37 Å
Mn ×2 at 0.9977 0.2345 0.3736; neighbours 5 O at 1.89–2.45 Å, 1 Cl at 2.35 Å
Mn ×2 at 0.9470 0.5117 0.6476; neighbours 5 O at 1.87–2.54 Å, 1 Mn at 2.78 Å
Mn ×2 at 0.9827 0.4991 0.8729; neighbours 6 O at 1.86–2.36 Å, 1 Mn at 2.78 Å
Si ×2 at 0.6572 0.4006 0.4235; neighbours 4 O at 1.59–1.62 Å
Si ×2 at 0.6143 0.4441 0.1688; neighbours 4 O at 1.60–1.63 Å
Si ×2 at 0.6358 0.6430 0.4337; neighbours 4 O at 1.59–1.63 Å
Si ×2 at 0.6320 0.6537 0.9166; neighbours 4 O at 1.59–1.65 Å
Si ×2 at 0.6150 0.8518 0.1710; neighbours 4 O at 1.60–1.63 Å
Si ×2 at 0.6323 0.8880 0.9162; neighbours 4 O at 1.60–1.62 Å
Cl ×2 at 0.7987 0.1046 0.4465; neighbours 3 Mn at 2.35–2.83 Å
O ×2 at 0.5256 0.0328 0.8243; neighbours 2 Si at 1.60 Å
O ×2 at 0.4333 0.1522 0.9499; neighbours 2 Si at 1.61 Å
O ×2 at 0.4081 0.2739 0.7106; neighbours 2 Si at 1.59 Å
O ×2 at 0.4225 0.1961 0.1345; neighbours 2 Si at 1.59 Å
O ×2 at 0.5243 0.3145 0.4993; neighbours 2 Si at 1.61 Å
O ×2 at 0.4660 0.3696 0.1779; neighbours 2 Si at 1.60 Å
O ×2 at 0.3436 0.5012 0.5305; neighbours 2 Si at 1.59 Å
O ×2 at 0.4391 0.4182 0.9528; neighbours 2 Si at 1.60 Å
O ×2 at 0.4081 0.5291 0.7189; neighbours 2 Si at 1.59 Å
O ×2 at 0.8672 0.3282 0.4470; neighbours 1 Si at 1.62 Å, 3 Mn at 1.92–2.54 Å
O ×2 at 0.8206 0.3693 0.1734; neighbours 1 Si at 1.63 Å, 3 Mn at 2.02–2.45 Å
O ×2 at 0.8309 0.6397 0.4815; neighbours 1 Si at 1.63 Å, 2 Mn at 1.97–2.01 Å
O ×2 at 0.8515 0.6017 0.9381; neighbours 1 Si at 1.65 Å, 3 Mn at 1.92–2.37 Å
O ×2 at 0.8227 0.8537 0.1794; neighbours 1 Si at 1.63 Å, 3 Mn at 2.05–2.38 Å
O ×2 at 0.8481 0.8609 0.9284; neighbours 1 Si at 1.62 Å, 3 Mn at 2.03–2.37 Å
O ×2 at 0.8972 0.1143 0.9441; neighbours 3 Mn at 1.91–1.93 Å
O ×2 at 0.9075 0.1039 0.7157; neighbours 3 Mn at 1.86–1.97 Å
O ×2 at 0.8504 0.0972 0.1855; neighbours 3 Mn at 1.80–2.13 Å
O ×2 at 0.9086 0.3575 0.6769; neighbours 3 Mn at 1.87–2.18 Å
O ×2 at 0.8837 0.3471 0.9575; neighbours 3 Mn at 1.87–2.00 Å
O ×2 at 0.8887 0.6323 0.7046; neighbours 3 Mn at 1.89–1.96 Å
O ×2 at 0.9064 0.5936 0.2009; neighbours 3 Mn at 1.86–1.96 Å
O ×2 at 0.8704 0.8738 0.4305; neighbours 3 Mn at 1.81–2.27 Å
O ×2 at 0.9210 0.8550 0.7114; neighbours 3 Mn at 1.89–1.96 Å
Volume 512.2 Å³ per formula unit, formation energy -94.22 eV per formula unit